Relaxed crystal structures (calculated, ±0.05 eV/atom)

Co3Fe2N4
Space group P-1 (No. 2), 18 atoms in the conventional cell
Cell: a = 5.357 Å, b = 5.476 Å, c = 5.589 Å, α = 100.40 °, β = 92.46 °, γ = 92.75 °
Fe ×2 at 0.6284 0.8238 0.4776; neighbours 4 N at 1.88–1.97 Å, 1 Fe at 2.41 Å, 3 Co at 2.48–2.60 Å
Fe ×2 at 0.8447 0.4149 0.8297; neighbours 4 N at 1.88–1.98 Å, 1 Fe at 2.49 Å, 3 Co at 2.55–2.61 Å
Co ×2 at 0.9733 0.0121 0.2487; neighbours 5 N at 1.92–2.10 Å, 1 Co at 2.41 Å, 3 Fe at 2.55–2.60 Å
Co ×2 at 0.4307 0.2254 0.0063; neighbours 5 N at 1.93–2.05 Å, 1 Fe at 2.58 Å
Co ×2 at 0.7675 0.3953 0.3556; neighbours 5 N at 1.92–2.45 Å, 1 Co at 2.41 Å, 2 Fe at 2.48–2.61 Å
N ×2 at 0.5902 0.0733 0.2683; neighbours 2 Fe at 1.90–1.97 Å, 4 Co at 1.93–2.10 Å
N ×2 at 0.0562 0.2449 0.0416; neighbours 2 Fe at 1.91–1.98 Å, 4 Co at 1.92–2.45 Å
N ×2 at 0.9699 0.7331 0.4443; neighbours 2 Fe at 1.93 Å, 4 Co at 1.99–2.07 Å
N ×2 at 0.4997 0.4350 0.7705; neighbours 2 Fe at 1.88 Å, 3 Co at 1.92–2.05 Å
Volume 80.4 Å³ per formula unit, formation energy 0.256 eV/atom

Co2FeN2
Space group P-3m1 (No. 164), 5 atoms in the conventional cell
Cell: a = 2.843 Å, c = 6.574 Å
Fe ×1 at 0.0000 0.0000 0.0000; neighbours 6 N at 2.09 Å
Co ×2 at 0.6667 0.3333 0.6587; neighbours 3 N at 1.89 Å
N ×2 at 0.6667 0.3333 0.1979; neighbours 3 Co at 1.89 Å, 3 Fe at 2.09 Å
Volume 46.0 Å³ per formula unit, formation energy 0.233 eV/atom

* * *

Relaxed crystal structures (±0.05 eV per atom)

### Co5FeN4
Space group P2_1/m (No. 11), 20 atoms in the conventional cell
Cell: a = 4.533 Å, b = 5.836 Å, c = 6.965 Å, β = 95.44 °
Fe ×2 at 0.1888 0.2500 0.2607
Co ×4 at 0.7449 0.5218 0.4163
Co ×4 at 0.7541 0.5292 0.0469
Co ×2 at 0.2278 0.7500 0.2711
N ×4 at 0.4593 0.0121 0.2143
N ×2 at 0.0304 0.7500 0.5141
N ×2 at 0.0411 0.7500 0.9846
Volume 91.7 Å³ per formula unit, formation energy 1.74 eV per formula unit

---

### CoFe5N4
Space group P2_1/m (No. 11), 20 atoms in the conventional cell
Cell: a = 4.671 Å, b = 5.783 Å, c = 7.061 Å, β = 95.74 °
Fe ×4 at 0.7462 0.5162 0.9629
Fe ×4 at 0.7594 0.5076 0.5860
Fe ×2 at 0.2858 0.2500 0.7307
Co ×2 at 0.2777 0.7500 0.7261
N ×4 at 0.0341 0.0022 0.7929
N ×2 at 0.5183 0.2500 0.9805
N ×2 at 0.5077 0.2500 0.5069
Volume 94.9 Å³ per formula unit, formation energy 1.34 eV per formula unit

---

### Nd2FeCo17Si8
Space group Fmmm (No. 69), 112 atoms in the conventional cell
Cell: a = 10.875 Å, b = 10.943 Å, c = 11.514 Å
Nd ×8 at 0.2500 0.2500 0.2500
Fe ×4 at 0.5000 0.0000 0.5000
Co ×16 at 0.0000 0.1291 0.3204
Co ×16 at 0.3717 0.0000 0.3191
Co ×16 at 0.6841 0.8847 0.5000
Co ×16 at 0.1159 0.8148 0.5000
Co ×4 at 0.0000 0.0000 0.5000
Si ×16 at 0.0000 0.3303 0.3767
Si ×16 at 0.1694 0.0000 0.3781
Volume 342.5 Å³ per formula unit, formation energy -12.16 eV per formula unit